Crystal structures (computed, ±0.03 eV/atom)

### ErSeClO3
Space group Pnma (No. 62), 24 atoms in the conventional cell
Cell: a = 7.158 Å, b = 6.894 Å, c = 8.717 Å
Er ×4 at 0.6058 0.7500 0.0399
Se ×4 at 0.2101 0.7500 0.8662
Cl ×4 at 0.5586 0.2500 0.6830
O ×8 at 0.6417 0.4268 0.0684
O ×4 at 0.7453 0.2500 0.3212
Volume 107.5 Å³ per formula unit, formation energy -2.306 eV/atom

### ErWClO4
Space group C2/m (No. 12), 28 atoms in the conventional cell
Cell: a = 10.155 Å, b = 7.212 Å, c = 6.807 Å, β = 107.39 °
Er ×4 at 0.7789 0.0000 0.8867
W ×4 at 0.6369 0.0000 0.2674
Cl ×4 at 0.9899 0.0000 0.2356
O ×4 at 0.7040 0.0000 0.5364
O ×4 at 0.5451 0.0000 0.8046
O ×8 at 0.2992 0.8087 0.8456
Volume 118.9 Å³ per formula unit, formation energy -2.788 eV/atom

### RbEr2Cl7
Space group Pnma (No. 62), 40 atoms in the conventional cell
Cell: a = 12.647 Å, b = 6.868 Å, c = 12.537 Å
Rb ×4 at 0.5448 0.7500 0.3064
Er ×4 at 0.7352 0.7500 0.9618
Er ×4 at 0.7496 0.7500 0.6597
Cl ×8 at 0.6725 0.5062 0.8085
Cl ×8 at 0.6162 0.5098 0.0806
Cl ×8 at 0.6295 0.5097 0.5412
Cl ×4 at 0.8968 0.7500 0.8145
Volume 272.3 Å³ per formula unit, formation energy -2.612 eV/atom

* * *

Crystal structure

Rb3ErCl6
Space group C2/c (No. 15), 80 atoms in the conventional cell
Cell: a = 25.448 Å, b = 7.810 Å, c = 12.580 Å, β = 99.38 °
Rb ×8; neighbours 11 Cl at 3.37–4.20 Å
Rb ×8; neighbours 8 Cl at 3.16–3.58 Å
Rb ×8; neighbours 8 Cl at 3.21–3.64 Å
Er ×4; neighbours 6 Cl at 2.58–2.63 Å
Er ×4; neighbours 6 Cl at 2.60–2.63 Å
Cl ×8; neighbours 1 Er at 2.62 Å, 4 Rb at 3.21–3.58 Å
Cl ×8; neighbours 1 Er at 2.61 Å, 5 Rb at 3.16–4.10 Å
Cl ×8; neighbours 1 Er at 2.60 Å, 4 Rb at 3.19–3.64 Å
Cl ×8; neighbours 1 Er at 2.63 Å, 5 Rb at 3.21–4.05 Å
Cl ×8; neighbours 1 Er at 2.58 Å, 5 Rb at 3.38–4.20 Å
Cl ×8; neighbours 1 Er at 2.63 Å, 4 Rb at 3.22–3.34 Å
Volume 308.4 Å³ per formula unit, formation energy −2.486 eV/atom